Relaxed crystal structures (computed, machine-learned potential, ±5 kJ/mol per atom)

MgCu4TiS4
Space group P1 (No. 1), 10 atoms in the conventional cell
Cell: a = 5.665 Å, b = 5.697 Å, c = 5.876 Å, α = 79.36 °, β = 69.22 °, γ = 87.59 °
Mg ×1 at 0.2006 0.5881 0.4176
Ti ×1 at 0.0029 0.0159 0.0503
Cu ×1 at 0.5620 0.0266 0.8880
Cu ×1 at 0.0045 0.5197 0.0161
Cu ×1 at 0.0547 0.0251 0.5282
Cu ×1 at 0.7201 0.7923 0.5151
S ×1 at 0.2956 0.8266 0.7559
S ×1 at 0.2613 0.2609 0.1544
S ×1 at 0.6531 0.7273 0.1742
S ×1 at 0.8752 0.3174 0.7702
Volume 174.2 Å³ per formula unit, formation energy -609 kJ/mol

Ca4TeN4
Space group Pnma (No. 62), 36 atoms in the conventional cell
Cell: a = 11.334 Å, b = 3.727 Å, c = 15.574 Å
Ca ×4 at 0.0674 0.7500 0.1596
Ca ×4 at 0.8424 0.7500 0.0334
Ca ×4 at 0.4382 0.7500 0.8888
Ca ×4 at 0.2146 0.7500 0.7710
Te ×4 at 0.3312 0.7500 0.0906
N ×4 at 0.7004 0.7500 0.1358
N ×4 at 0.0716 0.7500 0.8705
N ×4 at 0.9906 0.7500 0.9298
N ×4 at 0.6371 0.7500 0.2106
Volume 164.5 Å³ per formula unit, formation energy -647 kJ/mol

Ce3Er
Space group I4/mmm (No. 139), 8 atoms in the conventional cell
Cell: a = 5.022 Å, c = 10.100 Å
Ce ×4 at 0.5000 0.0000 0.2500
Ce ×2 at 0.5000 0.5000 0.0000
Er ×2 at 0.5000 0.5000 0.5000
Volume 127.3 Å³ per formula unit, formation energy 13 kJ/mol
Same arrangement of atoms: BeHf3, Ce3Sm